## Relaxed crystal structures (computed, machine-learned potential, ±0.7 kcal/mol per atom)

La17Mn17O54
Space group P1 (No. 1), 88 atoms in the conventional cell
Cell: a = 7.793 Å, b = 9.433 Å, c = 16.263 Å, α = 73.14 °, β = 76.91 °, γ = 65.67 °
La: neighbours 12 O at 2.38–3.28 Å
Mn: neighbours 6 O at 1.83–2.04 Å
O: neighbours 1 to 2 Mn at 1.83–2.04 Å, 3 to 4 La at 2.38–3.28 Å
Volume 1034.7 Å³ per formula unit, formation energy -5946 kcal/mol

---

KMgCeWO6
Space group F-43m (No. 216), 40 atoms in the conventional cell
Cell: a = 7.832 Å
K ×4 at 0.5000 0.5000 0.5000
Ce ×4 at 0.0000 0.0000 0.0000
Mg ×4 at 0.2500 0.7500 0.7500
W ×4 at 0.2500 0.7500 0.2500
O ×24 at 0.0071 0.7500 0.2500
Volume 120.1 Å³ per formula unit, formation energy -655 kcal/mol
Same arrangement of atoms: NaCaBiTiO6, BaNdEuSbO6, BaCoPrNbO6, BaNdFeSnO6